## Relaxed crystal structures (calculated, ±3 kJ/mol per atom)

Li2FeP2O7
Space group P1 (No. 1), 48 atoms in the conventional cell
Cell: a = 6.563 Å, b = 9.167 Å, c = 10.145 Å, α = 67.27 °, β = 87.56 °, γ = 72.04 °
Li ×1 at 0.0996 0.9073 0.0652; neighbours 4 O at 1.98–2.22 Å
Li ×1 at 0.9481 0.2563 0.4786; neighbours 4 O at 1.93–2.23 Å
Li ×1 at 0.9008 0.4873 0.9331; neighbours 4 O at 1.98–2.27 Å
Li ×1 at 0.6664 0.9371 0.6131; neighbours 4 O at 1.92–2.17 Å
Li ×1 at 0.3535 0.0752 0.3798; neighbours 4 O at 1.88–2.10 Å
Li ×1 at 0.4334 0.4909 0.0353; neighbours 5 O at 1.93–2.29 Å
Li ×1 at 0.0885 0.8521 0.4904; neighbours 3 O at 1.87–2.07 Å
Li ×1 at 0.7080 0.1702 0.9407; neighbours 4 O at 2.00–2.05 Å
Fe ×1 at 0.6286 0.5164 0.2560; neighbours 6 O at 2.06–2.20 Å
Fe ×1 at 0.2752 0.0883 0.7731; neighbours 6 O at 2.01–2.50 Å
Fe ×1 at 0.3689 0.4754 0.7517; neighbours 6 O at 2.02–2.22 Å
Fe ×1 at 0.7197 0.8898 0.2278; neighbours 6 O at 2.02–2.41 Å
P ×1 at 0.9154 0.1887 0.1993; neighbours 4 O at 1.50–1.64 Å
P ×1 at 0.3042 0.1743 0.0580; neighbours 4 O at 1.51–1.62 Å
P ×1 at 0.6824 0.8123 0.9444; neighbours 4 O at 1.50–1.62 Å
P ×1 at 0.1262 0.5478 0.2968; neighbours 4 O at 1.51–1.61 Å
P ×1 at 0.4385 0.2999 0.5311; neighbours 4 O at 1.50–1.59 Å
P ×1 at 0.5699 0.7049 0.4769; neighbours 4 O at 1.51–1.58 Å
P ×1 at 0.8904 0.4159 0.7062; neighbours 4 O at 1.51–1.58 Å
P ×1 at 0.0835 0.7920 0.8110; neighbours 4 O at 1.51–1.64 Å
O ×1 at 0.2507 0.0772 0.9815; neighbours 1 P at 1.51 Å, 1 Li at 2.00 Å, 1 Fe at 2.08 Å
O ×1 at 0.6196 0.8608 0.4659; neighbours 1 P at 1.52 Å, 2 Li at 1.95–2.09 Å, 1 Fe at 2.41 Å
O ×1 at 0.5986 0.6760 0.0399; neighbours 1 P at 1.50 Å, 1 Fe at 2.09 Å, 1 Li at 2.29 Å
O ×1 at 0.7194 0.9260 0.0102; neighbours 1 P at 1.52 Å, 1 Li at 2.05 Å, 1 Fe at 2.10 Å
O ×1 at 0.7762 0.5518 0.5551; neighbours 2 P at 1.58 Å
O ×1 at 0.6380 0.3258 0.4605; neighbours 1 P at 1.50 Å, 1 Li at 1.93 Å, 1 Fe at 2.12 Å
O ×1 at 0.9967 0.2635 0.6729; neighbours 1 P at 1.52 Å, 1 Fe at 2.01 Å, 1 Li at 2.04 Å
O ×1 at 0.3039 0.5229 0.2003; neighbours 1 P at 1.51 Å, 1 Li at 1.93 Å, 1 Fe at 2.20 Å
O ×1 at 0.5593 0.9113 0.7973; neighbours 1 P at 1.52 Å, 1 Li at 1.92 Å, 1 Fe at 2.01 Å
O ×1 at 0.2848 0.6441 0.8427; neighbours 1 P at 1.51 Å, 1 Li at 1.98 Å, 1 Fe at 2.02 Å
O ×1 at 0.2434 0.4670 0.4567; neighbours 2 P at 1.59–1.61 Å
O ×1 at 0.3837 0.1537 0.5227; neighbours 1 P at 1.52 Å, 2 Li at 1.89–2.17 Å, 1 Fe at 2.50 Å
O ×1 at 0.1089 0.9155 0.8676; neighbours 1 P at 1.51 Å, 1 Li at 1.98 Å, 1 Fe at 2.10 Å
O ×1 at 0.9667 0.4568 0.3054; neighbours 1 P at 1.51 Å, 1 Li at 2.03 Å, 1 Fe at 2.15 Å
O ×1 at 0.3750 0.6818 0.5555; neighbours 1 P at 1.51 Å, 1 Li at 1.98 Å, 1 Fe at 2.16 Å
O ×1 at 0.7150 0.3340 0.1739; neighbours 1 P at 1.50 Å, 1 Fe at 2.06 Å, 1 Li at 2.12 Å
O ×1 at 0.9801 0.8701 0.6591; neighbours 1 P at 1.51 Å, 2 Li at 1.87–1.98 Å
O ×1 at 0.9150 0.7085 0.9130; neighbours 2 P at 1.62–1.64 Å, 1 Li at 1.99 Å
O ×1 at 0.0233 0.7321 0.2684; neighbours 1 P at 1.53 Å, 1 Fe at 2.02 Å, 1 Li at 2.22 Å
O ×1 at 0.0277 0.0986 0.3501; neighbours 1 P at 1.52 Å, 3 Li at 2.07–2.23 Å
O ×1 at 0.0430 0.4797 0.7583; neighbours 1 P at 1.51 Å, 1 Li at 1.98 Å, 1 Fe at 2.13 Å
O ×1 at 0.7195 0.3961 0.8126; neighbours 1 P at 1.53 Å, 2 Li at 2.00–2.27 Å, 1 Fe at 2.22 Å
O ×1 at 0.5596 0.7080 0.3255; neighbours 1 P at 1.53 Å, 2 Fe at 2.06–2.14 Å
O ×1 at 0.4284 0.0642 0.2026; neighbours 1 P at 1.51 Å, 1 Li at 1.88 Å, 1 Fe at 2.03 Å
O ×1 at 0.4114 0.3001 0.9706; neighbours 1 P at 1.51 Å, 2 Li at 2.02–2.14 Å, 1 Fe at 2.15 Å
O ×1 at 0.4435 0.2780 0.6884; neighbours 1 P at 1.53 Å, 2 Fe at 2.06–2.22 Å
O ×1 at 0.8816 0.0717 0.1357; neighbours 1 P at 1.52 Å, 2 Li at 2.05 Å, 1 Fe at 2.14 Å
O ×1 at 0.0768 0.2788 0.0941; neighbours 2 P at 1.62–1.64 Å, 1 Li at 2.01 Å
Volume 133.4 Å³ per formula unit, formation energy -2831 kJ/mol

Li5Fe4P8O28
Space group P1 (No. 1), 90 atoms in the conventional cell
Cell: a = 9.570 Å, b = 9.599 Å, c = 10.944 Å, α = 89.96 °, β = 78.37 °, γ = 89.32 °
Li: neighbours 4 to 5 O at 1.75–2.41 Å
Fe: neighbours 5 to 6 O at 1.90–2.26 Å
P: neighbours 4 O at 1.46–1.61 Å
O: neighbours 1 to 2 P at 1.46–1.61 Å, 0 to 2 Li at 1.75–2.41 Å, 0 to 2 Fe at 1.90–2.26 Å
Volume 492.3 Å³ per formula unit, formation energy -10330 kJ/mol